Crystal structure (calculated, machine-learned potential, ±0.03 eV per atom)

### Mn2PO5
Space group C2/c (No. 15), 64 atoms in the conventional cell
Cell: a = 13.012 Å, b = 6.636 Å, c = 9.653 Å, β = 121.76 °
Mn ×8 at 0.3685 0.1013 0.1705; neighbours 6 O at 1.86–2.37 Å
Mn ×8 at 0.5414 0.7469 0.4803; neighbours 6 O at 2.10–2.41 Å
P ×8 at 0.6826 0.4178 0.8118; neighbours 4 O at 1.52–1.54 Å
O ×8 at 0.5809 0.4938 0.6473; neighbours 1 P at 1.52 Å, 2 Mn at 2.13–2.19 Å
O ×8 at 0.2835 0.4201 0.0575; neighbours 1 P at 1.53 Å, 2 Mn at 2.05–2.37 Å
O ×8 at 0.3654 0.7713 0.1485; neighbours 1 P at 1.54 Å, 2 Mn at 2.15–2.20 Å
O ×8 at 0.7069 0.8619 0.6985; neighbours 1 P at 1.54 Å, 2 Mn at 1.98–2.21 Å
O ×8 at 0.5146 0.0890 0.3843; neighbours 4 Mn at 1.86–2.41 Å
Volume 88.6 Å³ per formula unit, formation energy -18.92 eV per formula unit